## Ternary fluorides from NaF and fluorides of the pnictogens (calculated, ±1.3 kcal/mol)

- P: reaction PF5 + NaF → NaPF6, reaction energy per formula unit formed -22 kcal/mol
- As: reaction AsF5 + NaF → NaAsF6, reaction energy per formula unit formed -35 kcal/mol
- Sb: reaction SbF5 + NaF → NaSbF6, reaction energy per formula unit formed -36 kcal/mol

---

## Ternary bromides from NaBr and bromides of group 13 (±1 kcal/mol)

| element | reaction | energy per formula unit of product (kcal/mol) |
| --- | --- | --- |
| Al | AlBr3 + NaBr ⟶ NaAlBr4 | -8 |
| Ga | GaBr3 + NaBr ⟶ NaGaBr4 | -6 |
| In | InBr3 + NaBr ⟶ NaInBr4 | 2 |

---

## Ternary oxides from Nd2O3 and oxides of the 4d metals (±18 kJ/mol)

Zr: reaction 2 ZrO2 + Nd2O3 -> Nd2Zr2O7; energy per formula unit of product -65 kJ/mol; change in volume -2.0 %. Mo: reaction 2 MoO2 + Nd2O3 -> Nd2Mo2O7; energy per formula unit of product 0 kJ/mol; change in volume -5.2 %. Tc: reaction 2 TcO2 + Nd2O3 -> Nd2Tc2O7; energy per formula unit of product -90 kJ/mol; change in volume -5.0 %. Ru: reaction 2 RuO2 + Nd2O3 -> Nd2Ru2O7; energy per formula unit of product -47 kJ/mol; change in volume -6.2 %.

---

## Ternary oxides from Nd2O3 and oxides of group 13 (±8 kJ/mol)

- B: reaction B2O3 + Nd2O3 = 2 NdBO3, reaction energy per formula unit formed -89 kJ/mol
- Al: reaction Al2O3 + Nd2O3 = 2 NdAlO3, reaction energy per formula unit formed -50 kJ/mol
- Ga: reaction Ga2O3 + Nd2O3 = 2 NdGaO3, reaction energy per formula unit formed -32 kJ/mol
- In: reaction In2O3 + Nd2O3 = 2 NdInO3, reaction energy per formula unit formed -9 kJ/mol

---

## Ternary oxides from Nd2O3 and oxides of the 3d metals (±0.08 eV)

- Sc: reaction Sc2O3 + Nd2O3 ⟶ 2 NdScO3, energy per formula unit of product −0.21 eV
- Cr: reaction Cr2O3 + Nd2O3 ⟶ 2 NdCrO3, energy per formula unit of product −0.57 eV
- Fe: reaction Fe2O3 + Nd2O3 ⟶ 2 NdFeO3, energy per formula unit of product −0.47 eV

---

## Ternary oxides from Nd2O3 and oxides of group 5 (±10 kJ/mol)

element: V, Nb, Ta
reaction: V2O5 + Nd2O3 = 2 NdVO4, Nb2O5 + Nd2O3 = 2 NdNbO4, Ta2O5 + Nd2O3 = 2 NdTaO4
reaction energy per formula unit formed (kJ/mol): -151, -113, -106
change in volume (%): -0.6, -6.5, -6.4